Lowest-energy products of mixtures of solids, 0 K (calculated)

2 XeF6 + 3 Pu → 2 Xe + 3 PuF4
Formation energies (kcal/mol): XeF6 -80; Pu 0; Xe 0; PuF4 -438.
ΔE = 2×(0) + 3×(-438) − 2×(-80) − 3×(0) = -1154 ± 8 kcal/mol

6 HCl + 2 Tb → 3 H2 + 2 TbCl3
Formation energies (kcal/mol): HCl -28.6; Tb 0.0; H2 0.0; TbCl3 -242.0.
ΔE = 3×(0.0) + 2×(-242.0) − 6×(-28.6) − 2×(0.0) ≈ -312 ± 17 kcal/mol

BeCl2 + SrCl2: no products of lower energy found

Ac2O3 + PtO2: no products of lower energy found

* * *

XeF4 + TlF3: no products of lower energy found

2 CrF3 + 3 Mn ⟶ 2 Cr + 3 MnF2
Formation energies (kcal/mol): CrF3 -274.4; Mn 0.0; Cr 0.0; MnF2 -206.8.
ΔE = 2×(0.0) + 3×(-206.8) − 2×(-274.4) − 3×(0.0) ≈ -72 ± 5 kcal/mol